Mn2XV3P6O24 (R3), X = Cr, Fe, Co and Ni (calculated, ±0.7 kcal/mol per atom)

| compound | a (Å) | c (Å) | volume per formula unit (Å³) | energy of formation (kcal/mol) |
| --- | --- | --- | --- | --- |
| Mn2CrV3P6O24 | 8.476 | 20.713 | 429.6 | -2085 |
| Mn2FeV3P6O24 | 8.492 | 20.726 | 431.7 | -2049 |
| Mn2CoV3P6O24 | 8.493 | 20.615 | 429.3 | -2012 |
| Mn2NiV3P6O24 | 8.479 | 20.594 | 427.4 | -2009 |